Crystal structure (computed, machine-learned potential, ±0.05 eV per atom)

### HfZrW4
Space group F-43m (No. 216), 24 atoms in the conventional cell
Cell: a = 7.589 Å
Hf ×4 at 0.2500 0.2500 0.2500; neighbours 12 W at 3.15 Å, 4 Zr at 3.29 Å
Zr ×4 at 0.5000 0.5000 0.0000; neighbours 12 W at 3.15 Å, 4 Hf at 3.29 Å
W ×16 at 0.3750 0.8750 0.1250; neighbours 6 W at 2.68 Å, 3 Hf at 3.15 Å, 3 Zr at 3.15 Å
Volume 109.3 Å³ per formula unit, formation energy -0.79 eV per formula unit